Crystal structures (computed, machine-learned potential, ±0.7 kcal/mol per atom)

### Sc2CCl2
Space group P-3m1 (No. 164), 5 atoms in the conventional cell
Cell: a = 3.421 Å, c = 8.846 Å
Sc ×2 at 0.6667 0.3333 0.6382
C ×1 at 0.0000 0.0000 0.5000
Cl ×2 at 0.6667 0.3333 0.1743
Volume 89.7 Å³ per formula unit, formation energy -212 kcal/mol
Same arrangement of atoms: Y2Br2O, Tb2Br2O

### SiCCl3
Space group C2/m (No. 12), 60 atoms in the conventional cell
Cell: a = 11.762 Å, b = 13.880 Å, c = 9.108 Å, β = 97.96 °
Si ×8 at 0.2007 0.6190 0.2402
Si ×4 at 0.6102 0.5000 0.3055
C ×4 at 0.7352 0.5000 0.7051
C ×4 at 0.5616 0.5000 0.4912
C ×4 at 0.6452 0.5000 0.6032
Cl ×8 at 0.1719 0.6327 0.0177
Cl ×8 at 0.0494 0.6305 0.3210
Cl ×8 at 0.8064 0.2249 0.3282
Cl ×8 at 0.0495 0.8819 0.1911
Cl ×4 at 0.7835 0.5000 0.3287
Volume 122.7 Å³ per formula unit, formation energy -115 kcal/mol

### Ti6CCl14
Space group Cmce (No. 64), 84 atoms in the conventional cell
Cell: a = 13.360 Å, b = 12.060 Å, c = 10.861 Å
Ti ×8 at 0.5000 0.6441 0.1044
Ti ×16 at 0.3849 0.5683 0.8831
C ×4 at 0.5000 0.5000 0.0000
Cl ×8 at 0.7500 0.3481 0.2500
Cl ×16 at 0.6233 0.2603 0.0093
Cl ×8 at 0.7500 0.5000 0.0000
Cl ×8 at 0.5000 0.1540 0.7634
Cl ×16 at 0.8772 0.5886 0.2522
Volume 437.5 Å³ per formula unit, formation energy -883 kcal/mol

### TiC20Cl4
Space group P2_1/c (No. 14), 300 atoms in the conventional cell
Cell: a = 12.905 Å, b = 18.830 Å, c = 21.222 Å, β = 123.38 °
Ti: neighbours 4 Cl at 2.17 Å
C: neighbours 3 C at 1.39–1.45 Å
Cl: neighbours 1 Ti at 2.17 Å
Volume 358.8 Å³ per formula unit, formation energy -6 kcal/mol

### Ti2CCl2
Space group P-3m1 (No. 164), 5 atoms in the conventional cell
Cell: a = 3.212 Å, c = 8.599 Å
Ti ×2 at 0.3333 0.6667 0.1269
C ×1 at 0.0000 0.0000 0.0000
Cl ×2 at 0.3333 0.6667 0.6800
Volume 76.8 Å³ per formula unit, formation energy -178 kcal/mol

### W6CCl16
Space group Pnma (No. 62), 92 atoms in the conventional cell
Cell: a = 16.529 Å, b = 12.917 Å, c = 9.702 Å
W ×8 at 0.2711 0.1478 0.3831
W ×8 at 0.3458 0.3524 0.6607
W ×4 at 0.1021 0.7500 0.7815
W ×4 at 0.0263 0.7500 0.0643
C ×4 at 0.3508 0.2500 0.4891
Cl ×8 at 0.7979 0.8659 0.3934
Cl ×8 at 0.4956 0.1273 0.3760
Cl ×8 at 0.0191 0.6235 0.2435
Cl ×4 at 0.3819 0.7500 0.4199
Cl ×4 at 0.1690 0.2500 0.2765
Cl ×8 at 0.6736 0.0014 0.1696
Cl ×8 at 0.1486 0.5098 0.9883
Cl ×8 at 0.3236 0.3792 0.1577
Cl ×4 at 0.1789 0.7500 0.3600
Cl ×4 at 0.4848 0.2500 0.0849
Volume 517.9 Å³ per formula unit, formation energy -486 kcal/mol

### W6CCl15
Space group P2_1/c (No. 14), 88 atoms in the conventional cell
Cell: a = 9.930 Å, b = 11.836 Å, c = 17.614 Å, β = 110.47 °
W ×4 at 0.9428 0.6681 0.0270
W ×4 at 0.8887 0.5384 0.8977
W ×4 at 0.9752 0.7584 0.8962
W ×4 at 0.6413 0.7529 0.9724
W ×4 at 0.5824 0.6280 0.8380
W ×4 at 0.6771 0.8357 0.8394
C ×4 at 0.7828 0.6937 0.9113
Cl ×4 at 0.8519 0.8460 0.0674
Cl ×4 at 0.7395 0.5963 0.0618
Cl ×4 at 0.6723 0.4538 0.9112
Cl ×4 at 0.7115 0.5562 0.7554
Cl ×4 at 0.8198 0.7919 0.7563
Cl ×4 at 0.8860 0.9440 0.9164
Cl ×4 at 0.0748 0.6011 0.8499
Cl ×4 at 0.1536 0.7668 0.0280
Cl ×4 at 0.4171 0.6607 0.9063
Cl ×4 at 0.4578 0.7689 0.7425
Cl ×4 at 0.5371 0.9253 0.9079
Cl ×4 at 0.9173 0.3587 0.8325
Cl ×4 at 0.1490 0.8691 0.8622
Cl ×4 at 0.5331 0.8003 0.0705
Cl ×4 at 0.6304 0.0113 0.7514
Volume 484.9 Å³ per formula unit, formation energy -430 kcal/mol

### W6CCl18
Space group P-62c (No. 190), 50 atoms in the conventional cell
Cell: a = 8.867 Å, c = 17.391 Å
W ×12 at 0.5034 0.1436 0.3338
C ×2 at 0.6667 0.3333 0.2500
Cl ×12 at 0.6989 0.1337 0.4238
Cl ×6 at 0.4803 0.4150 0.7500
Cl ×6 at 0.7343 0.8322 0.7500
Cl ×12 at 0.7135 0.6062 0.8990
Volume 592.2 Å³ per formula unit, formation energy -529 kcal/mol